Crystal structures (calculated, ±6 kJ/mol per atom)

### TbNiSn
Space group Pnma (No. 62), 12 atoms in the conventional cell
Cell: a = 7.129 Å, b = 4.452 Å, c = 7.597 Å
Tb ×4 at 0.5131 0.2500 0.2022
Ni ×4 at 0.3016 0.2500 0.5847
Sn ×4 at 0.1904 0.2500 0.9128
Volume 60.3 Å³ per formula unit, formation energy -227 kJ/mol

---

### TbNi3Sn2
Space group P-62m (No. 189), 18 atoms in the conventional cell
Cell: a = 9.214 Å, c = 4.205 Å
Tb ×2 at 0.6667 0.3333 0.0000
Tb ×1 at 0.0000 0.0000 0.5000
Ni ×6 at 0.7896 0.1671 0.5000
Ni ×3 at 0.7084 0.7084 0.0000
Sn ×3 at 0.2580 0.2580 0.0000
Sn ×3 at 0.5317 0.5317 0.5000
Volume 103.1 Å³ per formula unit, formation energy -314 kJ/mol

---

### Tb2Ni2Sn
Space group P4/mbm (No. 127), 10 atoms in the conventional cell
Cell: a = 7.303 Å, c = 3.676 Å
Tb ×4 at 0.1757 0.6757 0.5000
Ni ×4 at 0.3792 0.8792 0.0000
Sn ×2 at 0.5000 0.5000 0.0000
Volume 98.0 Å³ per formula unit, formation energy -310 kJ/mol

---

### ThNiSn
Space group F-43m (No. 216), 12 atoms in the conventional cell
Cell: a = 6.937 Å
Th ×4 at 0.5000 0.5000 0.5000
Ni ×4 at 0.2500 0.7500 0.7500
Sn ×4 at 0.2500 0.2500 0.7500
Volume 83.5 Å³ per formula unit, formation energy 87 kJ/mol

---

### TiNi2Sn
Space group Fm-3m (No. 225), 16 atoms in the conventional cell
Cell: a = 6.069 Å
Ti ×4 at 0.5000 0.5000 0.5000
Ni ×8 at 0.7500 0.2500 0.2500
Sn ×4 at 0.5000 0.5000 0.0000
Volume 55.9 Å³ per formula unit, formation energy -201 kJ/mol

---

### TiNiSn
Space group F-43m (No. 216), 12 atoms in the conventional cell
Cell: a = 6.126 Å
Ti ×4 at 0.7500 0.7500 0.7500
Ni ×4 at 0.5000 0.0000 0.0000
Sn ×4 at 0.0000 0.0000 0.0000
Volume 57.5 Å³ per formula unit, formation energy 48 kJ/mol

---

### TmNiSn4
Space group Cmmm (No. 65), 24 atoms in the conventional cell
Cell: a = 4.333 Å, b = 28.057 Å, c = 4.384 Å
Tm ×4 at 0.5000 0.6931 0.5000
Ni ×4 at 0.5000 0.9477 0.0000
Sn ×4 at 0.5000 0.8905 0.5000
Sn ×4 at 0.5000 0.7855 0.0000
Sn ×4 at 0.5000 0.6102 0.0000
Sn ×2 at 0.5000 0.5000 0.0000
Sn ×2 at 0.5000 0.0000 0.5000
Volume 133.2 Å³ per formula unit, formation energy -239 kJ/mol

---

### Tm2Ni2Sn
Space group P4/mbm (No. 127), 10 atoms in the conventional cell
Cell: a = 7.234 Å, c = 3.590 Å
Tm ×4 at 0.1741 0.6741 0.5000
Ni ×4 at 0.3785 0.8785 0.0000
Sn ×2 at 0.0000 0.0000 0.0000
Volume 93.9 Å³ per formula unit, formation energy -317 kJ/mol